Relaxed crystal structures (computed, ±3 kJ/mol per atom)

### Ca2MnSbO6
Space group P-1 (No. 2), 20 atoms in the conventional cell
Cell: a = 5.473 Å, b = 5.605 Å, c = 7.542 Å, α = 89.59 °, β = 89.66 °, γ = 86.18 °
Ca ×2 at 0.4974 0.4489 0.2501; neighbours 8 O at 2.33–2.67 Å
Ca ×2 at 0.0153 0.9498 0.2510; neighbours 8 O at 2.33–2.74 Å
Mn ×1 at 0.0000 0.5000 0.0000; neighbours 6 O at 1.92–2.22 Å
Mn ×1 at 0.5000 0.0000 0.5000; neighbours 6 O at 1.93–2.21 Å
Sb ×1 at 0.0000 0.5000 0.5000; neighbours 6 O at 1.95–1.99 Å
Sb ×1 at 0.5000 0.0000 0.0000; neighbours 6 O at 1.95–1.99 Å
O ×2 at 0.1987 0.2086 0.0498; neighbours 1 Mn at 1.94 Å, 1 Sb at 1.99 Å, 3 Ca at 2.36–2.74 Å
O ×2 at 0.2815 0.6876 0.4571; neighbours 1 Sb at 1.95 Å, 1 Mn at 2.21 Å, 3 Ca at 2.33–2.61 Å
O ×2 at 0.7954 0.8006 0.5465; neighbours 1 Mn at 1.94 Å, 1 Sb at 1.99 Å, 3 Ca at 2.37–2.68 Å
O ×2 at 0.6858 0.2781 0.9526; neighbours 1 Sb at 1.95 Å, 1 Mn at 2.22 Å, 3 Ca at 2.34–2.62 Å
O ×2 at 0.5914 0.0261 0.2536; neighbours 1 Mn at 1.93 Å, 1 Sb at 1.99 Å, 2 Ca at 2.33–2.39 Å
O ×2 at 0.9107 0.5332 0.2457; neighbours 1 Mn at 1.92 Å, 1 Sb at 1.99 Å, 2 Ca at 2.34–2.44 Å
Volume 115.4 Å³ per formula unit, formation energy −2469 kJ/mol

---

### CaMnSi2O6
Space group C2/c (No. 15), 40 atoms in the conventional cell
Cell: a = 9.900 Å, b = 9.074 Å, c = 5.251 Å, β = 104.75 °
Ca ×4 at 0.0000 0.3033 0.7500; neighbours 8 O at 2.32–2.73 Å
Mn ×4 at 0.0000 0.9062 0.7500; neighbours 6 O at 2.11–2.20 Å
Si ×8 at 0.7874 0.4076 0.2359; neighbours 4 O at 1.58–1.69 Å
O ×8 at 0.3796 0.5930 0.8460; neighbours 1 Si at 1.60 Å, 2 Mn at 2.15–2.20 Å, 1 Ca at 2.37 Å
O ×8 at 0.1370 0.2559 0.1709; neighbours 1 Si at 1.58 Å, 1 Mn at 2.11 Å, 1 Ca at 2.32 Å
O ×8 at 0.8488 0.4795 0.9948; neighbours 2 Si at 1.67–1.69 Å, 2 Ca at 2.63–2.73 Å
Volume 114.0 Å³ per formula unit, formation energy −3000 kJ/mol

---

### CaMn4Si5O15
Space group P-1 (No. 2), 50 atoms in the conventional cell
Cell: a = 6.690 Å, b = 7.683 Å, c = 11.790 Å, α = 105.54 °, β = 92.40 °, γ = 93.83 °
Ca ×2 at 0.6353 0.0476 0.6911; neighbours 8 O at 2.31–3.07 Å
Mn ×2 at 0.0318 0.1167 0.1484; neighbours 6 O at 2.12–2.34 Å
Mn ×2 at 0.1241 0.3172 0.4448; neighbours 6 O at 2.08–2.32 Å
Mn ×2 at 0.7974 0.3021 0.9781; neighbours 5 O at 1.97–2.36 Å
Mn ×2 at 0.8113 0.4911 0.2705; neighbours 6 O at 2.13–2.39 Å
Si ×2 at 0.2902 0.5374 0.2609; neighbours 4 O at 1.59–1.64 Å
Si ×2 at 0.4965 0.2189 0.1254; neighbours 4 O at 1.59–1.66 Å
Si ×2 at 0.8440 0.9264 0.3462; neighbours 4 O at 1.60–1.66 Å
Si ×2 at 0.7522 0.7456 0.0895; neighbours 4 O at 1.60–1.65 Å
Si ×2 at 0.6372 0.2706 0.4706; neighbours 4 O at 1.58–1.67 Å
O ×2 at 0.3024 0.9444 0.5639; neighbours 2 Si at 1.65–1.67 Å, 2 Ca at 2.59–3.07 Å
O ×2 at 0.8866 0.7514 0.3893; neighbours 1 Si at 1.60 Å, 2 Mn at 2.13–2.16 Å
O ×2 at 0.1039 0.3981 0.2690; neighbours 1 Si at 1.61 Å, 3 Mn at 2.13–2.32 Å
O ×2 at 0.2511 0.6720 0.1827; neighbours 1 Si at 1.59 Å, 1 Mn at 1.97 Å, 1 Ca at 2.32 Å
O ×2 at 0.2648 0.7993 0.8675; neighbours 1 Si at 1.61 Å, 3 Mn at 2.14–2.39 Å
O ×2 at 0.3019 0.1369 0.7776; neighbours 2 Si at 1.65 Å, 1 Ca at 2.55 Å
O ×2 at 0.6312 0.3176 0.6135; neighbours 2 Si at 1.63 Å, 1 Ca at 2.48 Å
O ×2 at 0.9630 0.9539 0.6769; neighbours 1 Si at 1.61 Å, 2 Mn at 2.21–2.27 Å, 1 Ca at 2.35 Å
O ×2 at 0.4179 0.2583 0.4119; neighbours 1 Si at 1.58 Å, 1 Mn at 2.08 Å, 1 Ca at 2.33 Å
O ×2 at 0.0596 0.1571 0.9596; neighbours 1 Si at 1.63 Å, 3 Mn at 2.13–2.34 Å
O ×2 at 0.8098 0.4008 0.4362; neighbours 1 Si at 1.61 Å, 3 Mn at 2.24 Å
O ×2 at 0.8053 0.5508 0.1001; neighbours 1 Si at 1.60 Å, 2 Mn at 2.06–2.18 Å
O ×2 at 0.4485 0.2560 0.9953; neighbours 2 Si at 1.64–1.66 Å, 1 Mn at 2.36 Å
O ×2 at 0.5171 0.5806 0.7793; neighbours 2 Si at 1.64–1.66 Å, 1 Mn at 2.24 Å
O ×2 at 0.6595 0.9323 0.8529; neighbours 1 Si at 1.59 Å, 1 Mn at 2.12 Å, 1 Ca at 2.31 Å
Volume 290.7 Å³ per formula unit, formation energy −7045 kJ/mol

---

### CaMn2Si4O12
Space group P1 (No. 1), 19 atoms in the conventional cell
Cell: a = 5.222 Å, b = 6.378 Å, c = 6.729 Å, α = 84.79 °, β = 76.10 °, γ = 77.32 °
Ca ×1 at 0.7472 0.6976 0.3112; neighbours 8 O at 2.28–2.74 Å
Mn ×1 at 0.2549 0.9097 0.0893; neighbours 6 O at 1.92–2.18 Å
Mn ×1 at 0.7422 0.1042 0.8882; neighbours 6 O at 1.88–2.35 Å
Si ×1 at 0.7314 0.6150 0.7966; neighbours 4 O at 1.58–1.66 Å
Si ×1 at 0.7693 0.1944 0.3838; neighbours 4 O at 1.57–1.65 Å
Si ×1 at 0.2232 0.8059 0.6202; neighbours 4 O at 1.60–1.66 Å
Si ×1 at 0.2803 0.3806 0.2040; neighbours 4 O at 1.61–1.64 Å
O ×1 at 0.5031 0.6455 0.6624; neighbours 2 Si at 1.63–1.66 Å, 1 Ca at 2.43 Å
O ×1 at 0.9960 0.3442 0.3568; neighbours 2 Si at 1.64 Å, 1 Ca at 2.38 Å
O ×1 at 0.5131 0.3740 0.3283; neighbours 2 Si at 1.62–1.65 Å, 1 Ca at 2.60 Å
O ×1 at 0.9987 0.6594 0.6301; neighbours 2 Si at 1.63 Å, 1 Ca at 2.74 Å
O ×1 at 0.7832 0.3859 0.9088; neighbours 1 Si at 1.58 Å, 1 Mn at 1.88 Å
O ×1 at 0.6978 0.0850 0.6023; neighbours 1 Si at 1.57 Å, 1 Mn at 2.01 Å
O ×1 at 0.1939 0.6214 0.1124; neighbours 1 Si at 1.61 Å, 1 Mn at 1.92 Å, 1 Ca at 2.36 Å
O ×1 at 0.3163 0.8914 0.3893; neighbours 1 Si at 1.60 Å, 1 Mn at 2.11 Å, 1 Ca at 2.28 Å
O ×1 at 0.1137 0.9709 0.8055; neighbours 1 Si at 1.62 Å, 2 Mn at 1.91–2.18 Å
O ×1 at 0.3711 0.1865 0.0432; neighbours 1 Si at 1.63 Å, 2 Mn at 1.95–1.97 Å
O ×1 at 0.6365 0.8061 0.9670; neighbours 1 Si at 1.66 Å, 2 Mn at 1.95–2.08 Å, 1 Ca at 2.52 Å
O ×1 at 0.8781 0.0227 0.2003; neighbours 1 Si at 1.64 Å, 2 Mn at 1.93–2.35 Å, 1 Ca at 2.33 Å
Volume 212.1 Å³ per formula unit, formation energy −5319 kJ/mol

---

### CaMn6SiO12
Space group I4_1/acd (No. 142), 160 atoms in the conventional cell, origin choice 2
Cell: a = 9.439 Å, c = 18.812 Å
Ca ×8 at 0.0000 0.2500 0.1250; neighbours 8 O at 2.28–2.46 Å
Mn ×16 at 0.5288 0.0000 0.2500; neighbours 6 O at 1.90–2.28 Å
Mn ×16 at 0.7500 0.7500 0.2500; neighbours 6 O at 1.87–2.19 Å
Mn ×16 at 0.2629 0.9871 0.1250; neighbours 6 O at 1.93–2.25 Å
Si ×8 at 0.0000 0.7500 0.1250; neighbours 4 O at 1.62 Å
O ×32 at 0.0804 0.1361 0.9251; neighbours 1 Si at 1.62 Å, 3 Mn at 2.05–2.28 Å
O ×32 at 0.8293 0.6083 0.3067; neighbours 3 Mn at 1.87–1.99 Å, 1 Ca at 2.46 Å
O ×32 at 0.3854 0.0938 0.3025; neighbours 3 Mn at 1.90–2.19 Å, 1 Ca at 2.28 Å
Volume 209.5 Å³ per formula unit, formation energy −4631 kJ/mol

---

### Ca3Mn2Si3O12
Space group I4_1/a (No. 88), 160 atoms in the conventional cell, origin choice 2
Cell: a = 11.994 Å, c = 12.048 Å
Ca ×16 at 0.7523 0.1249 0.9997; neighbours 8 O at 2.31–2.56 Å
Ca ×8 at 0.5000 0.7500 0.3725; neighbours 8 O at 2.35–2.52 Å
Mn ×8 at 0.2500 0.2500 0.2500; neighbours 6 O at 1.91–2.13 Å
Mn ×8 at 0.0000 0.5000 0.5000; neighbours 6 O at 1.93–2.14 Å
Si ×4 at 0.5000 0.2500 0.3750; neighbours 4 O at 1.65 Å
Si ×16 at 0.2462 0.6249 0.0083; neighbours 4 O at 1.62–1.66 Å
Si ×4 at 0.0000 0.2500 0.6250; neighbours 4 O at 1.64 Å
O ×16 at 0.4555 0.3478 0.9594; neighbours 1 Si at 1.64 Å, 1 Mn at 1.96 Å, 2 Ca at 2.35–2.56 Å
O ×16 at 0.4623 0.0521 0.1467; neighbours 1 Si at 1.66 Å, 1 Mn at 1.93 Å, 2 Ca at 2.39–2.43 Å
O ×16 at 0.6649 0.9638 0.0579; neighbours 1 Si at 1.62 Å, 1 Mn at 2.14 Å, 2 Ca at 2.31–2.40 Å
O ×16 at 0.4055 0.2993 0.2887; neighbours 1 Si at 1.65 Å, 1 Mn at 2.01 Å, 2 Ca at 2.38–2.45 Å
O ×16 at 0.0408 0.0474 0.8344; neighbours 1 Si at 1.63 Å, 1 Mn at 2.13 Å, 2 Ca at 2.32–2.52 Å
O ×16 at 0.1474 0.5421 0.9576; neighbours 1 Si at 1.66 Å, 1 Mn at 1.91 Å, 2 Ca at 2.39–2.56 Å
Volume 216.7 Å³ per formula unit, formation energy −5934 kJ/mol

---

### CaMnSiO4
Space group Pnma (No. 62), 28 atoms in the conventional cell
Cell: a = 11.133 Å, b = 6.488 Å, c = 4.907 Å
Ca ×4 at 0.2774 0.2500 0.0187; neighbours 6 O at 2.30–2.44 Å
Mn ×4 at 0.5000 0.0000 0.5000; neighbours 6 O at 2.16–2.25 Å
Si ×4 at 0.0870 0.2500 0.5830; neighbours 4 O at 1.62–1.65 Å
O ×8 at 0.1531 0.0489 0.7175; neighbours 1 Si at 1.64 Å, 1 Mn at 2.22 Å, 2 Ca at 2.30–2.41 Å
O ×4 at 0.4529 0.2500 0.7717; neighbours 1 Si at 1.65 Å, 2 Mn at 2.16 Å, 1 Ca at 2.30 Å
O ×4 at 0.0840 0.2500 0.2531; neighbours 1 Si at 1.62 Å, 2 Mn at 2.25 Å, 1 Ca at 2.44 Å
Volume 88.6 Å³ per formula unit, formation energy −2060 kJ/mol

---

### CaSmMn2O6
Space group Pmn2_1 (No. 31), 20 atoms in the conventional cell
Cell: a = 7.523 Å, b = 5.406 Å, c = 5.311 Å
Ca ×2 at 0.0000 0.2949 0.5087; neighbours 10 O at 2.33–3.08 Å
Sm ×2 at 0.0000 0.7981 0.9900; neighbours 12 O at 2.31–3.29 Å
Mn ×4 at 0.7502 0.2524 0.9996; neighbours 6 O at 1.93–1.96 Å
O ×2 at 0.0000 0.2303 0.0752; neighbours 2 Mn at 1.93 Å, 2 Ca at 2.33–3.03 Å, 2 Sm at 2.38–3.10 Å
O ×2 at 0.0000 0.7323 0.4198; neighbours 2 Mn at 1.93 Å, 2 Sm at 2.31–3.05 Å, 2 Ca at 2.41–3.08 Å
O ×4 at 0.7101 0.9607 0.2099; neighbours 2 Mn at 1.95 Å, 1 Ca at 2.36 Å, 2 Sm at 2.53–2.63 Å
O ×4 at 0.2914 0.4565 0.2937; neighbours 2 Mn at 1.94 Å, 2 Sm at 2.33–3.29 Å, 2 Ca at 2.56–2.62 Å
Volume 108.0 Å³ per formula unit, formation energy −2692 kJ/mol